Relaxed crystal structures (calculated, ±0.04 eV per atom)

### NaSrLaWO6
Space group F-43m (No. 216), 40 atoms in the conventional cell
Cell: a = 8.019 Å
Na ×4 at 0.2500 0.7500 0.7500; neighbours 6 O at 2.11 Å
Sr ×4 at 0.0000 0.5000 0.5000; neighbours 12 O at 2.84 Å
La ×4 at 0.5000 0.5000 0.5000; neighbours 12 O at 2.84 Å
W ×4 at 0.2500 0.7500 0.2500; neighbours 6 O at 1.90 Å
O ×24 at 0.0136 0.2500 0.7500; neighbours 1 W at 1.90 Å, 1 Na at 2.11 Å, 2 La at 2.84 Å, 2 Sr at 2.84 Å
Volume 128.9 Å³ per formula unit, formation energy -28.14 eV per formula unit
Same arrangement of atoms: NdEuTiNbO6, KCaBiWO6, KNdHfSnO6, CaEuFeSbO6

---

### NaLa2Ti2TaO12
Space group Pm (No. 6), 18 atoms in the conventional cell
Cell: a = 3.860 Å, b = 3.874 Å, c = 15.661 Å, β = 96.62 °
Na ×1 at 0.2635 0.5000 0.5433; neighbours 7 O at 2.28–2.98 Å
La ×1 at 0.4136 0.0000 0.8607; neighbours 12 O at 2.43–3.10 Å
La ×1 at 0.5426 0.0000 0.1365; neighbours 12 O at 2.64–2.73 Å
Ta ×1 at 0.1114 0.5000 0.2837; neighbours 6 O at 1.76–2.31 Å
Ti ×1 at 0.9822 0.5000 0.0073; neighbours 6 O at 1.84–1.99 Å
Ti ×1 at 0.8528 0.5000 0.7307; neighbours 6 O at 1.69–2.47 Å
O ×1 at 0.1647 0.5000 0.3969; neighbours 1 Ta at 1.76 Å, 1 Na at 2.28 Å
O ×1 at 0.8022 0.5000 0.6222; neighbours 1 Ti at 1.69 Å, 2 Na at 2.28 Å
O ×1 at 0.0422 0.5000 0.1355; neighbours 1 Ti at 1.99 Å, 1 Ta at 2.31 Å, 4 La at 2.73 Å
O ×1 at 0.9270 0.5000 0.8894; neighbours 2 Ti at 1.84–2.47 Å, 4 La at 2.77 Å
O ×1 at 0.0968 0.0000 0.2527; neighbours 2 Ta at 2.00 Å, 2 La at 2.64 Å
O ×1 at 0.5968 0.5000 0.2523; neighbours 2 Ta at 1.99 Å, 2 La at 2.65 Å
O ×1 at 0.8692 0.0000 0.7657; neighbours 2 Ti at 2.01 Å, 2 La at 2.43 Å
O ×1 at 0.3686 0.5000 0.7645; neighbours 2 Ti at 2.00 Å, 2 La at 2.45 Å
O ×1 at 0.6957 0.0000 0.4864; neighbours 1 O at 1.21 Å, 4 Na at 2.77–2.98 Å
O ×1 at 0.6707 0.0000 0.4089; neighbours 1 O at 1.21 Å
O ×1 at 0.9862 0.0000 0.0161; neighbours 2 Ti at 1.94 Å, 4 La at 2.69–3.09 Å
O ×1 at 0.4863 0.5000 0.0161; neighbours 2 Ti at 1.93 Å, 4 La at 2.69–3.10 Å
Volume 232.6 Å³ per formula unit, formation energy -53.47 eV per formula unit

---

### NaLa2Ti2TaO10
Space group Cm (No. 8), 32 atoms in the conventional cell
Cell: a = 29.750 Å, b = 3.849 Å, c = 3.845 Å, β = 97.34 °
Na ×2 at 0.2404 0.5000 0.2432; neighbours 4 O at 2.28–2.36 Å
La ×2 at 0.4253 0.0000 0.4258; neighbours 12 O at 2.66–2.72 Å
La ×2 at 0.0727 0.5000 0.5718; neighbours 12 O at 2.42–3.16 Å
Ta ×2 at 0.3468 0.5000 0.8480; neighbours 6 O at 1.77–2.30 Å
Ti ×2 at 0.9934 0.0000 0.9929; neighbours 6 O at 1.83–2.03 Å
Ti ×2 at 0.1421 0.0000 0.1404; neighbours 6 O at 1.68–2.56 Å
O ×2 at 0.1989 0.0000 0.1972; neighbours 1 Ti at 1.68 Å, 2 Na at 2.28 Å
O ×2 at 0.2866 0.5000 0.7885; neighbours 1 Ta at 1.77 Å, 2 Na at 2.36 Å
O ×2 at 0.1231 0.5000 0.1215; neighbours 2 Ti at 2.00 Å, 2 La at 2.43 Å
O ×2 at 0.1224 0.0000 0.6207; neighbours 2 Ti at 2.01 Å, 2 La at 2.42 Å
O ×2 at 0.3630 0.0000 0.8640; neighbours 2 Ta at 1.98 Å, 2 La at 2.66 Å
O ×2 at 0.3625 0.5000 0.3634; neighbours 2 Ta at 1.98 Å, 2 La at 2.67 Å
O ×2 at 0.0554 0.0000 0.0540; neighbours 2 Ti at 1.83–2.56 Å, 4 La at 2.77 Å
O ×2 at 0.4247 0.5000 0.9244; neighbours 1 Ti at 2.03 Å, 1 Ta at 2.30 Å, 4 La at 2.72 Å
O ×2 at 0.4878 0.0000 0.9864; neighbours 2 Ti at 1.93 Å, 4 La at 2.66–3.16 Å
O ×2 at 0.4876 0.5000 0.4867; neighbours 2 Ti at 1.93 Å, 4 La at 2.66–3.16 Å
Volume 218.3 Å³ per formula unit, formation energy -53.82 eV per formula unit

---

### Na11La7Th2Ti20O60
Space group P1 (No. 1), 100 atoms in the conventional cell
Cell: a = 5.422 Å, b = 5.439 Å, c = 38.642 Å, α = 89.99 °, β = 89.90 °, γ = 89.95 °
Na: neighbours 10 to 11 O at 2.37–3.05 Å
La: neighbours 12 O at 2.40–3.32 Å
Th: neighbours 12 O at 2.32–3.26 Å
Ti: neighbours 6 O at 1.78–2.15 Å
O: neighbours 2 Ti at 1.78–2.15 Å, 0 to 2 La at 2.40–3.32 Å, 0 to 4 Na at 2.37–3.05 Å, 0 to 2 Th at 2.32–3.26 Å
Volume 1139.6 Å³ per formula unit, formation energy -329.51 eV per formula unit

---

### NaLaTi4O12
Space group Amm2 (No. 38), 36 atoms in the conventional cell
Cell: a = 7.900 Å, b = 7.910 Å, c = 7.373 Å
Na ×2 at 0.5000 0.5000 0.5271; neighbours 8 O at 2.41–3.00 Å
La ×2 at 0.0000 0.5000 0.9779; neighbours 12 O at 2.49–3.11 Å
Ti ×8 at 0.2716 0.7304 0.2483; neighbours 6 O at 1.84–2.16 Å
O ×8 at 0.2240 0.7207 0.9980; neighbours 2 Ti at 1.88–1.92 Å, 1 La at 2.49 Å
O ×4 at 0.2313 0.5000 0.7306; neighbours 2 Ti at 2.16 Å, 1 La at 2.58 Å, 1 Na at 2.60 Å
O ×4 at 0.2744 0.5000 0.2796; neighbours 2 Ti at 1.84 Å, 1 Na at 2.55 Å, 1 La at 3.11 Å
O ×4 at 0.0000 0.7316 0.2458; neighbours 2 Ti at 2.15 Å, 2 La at 2.69–2.73 Å
O ×4 at 0.5000 0.2725 0.7437; neighbours 2 Ti at 1.84 Å, 2 Na at 2.41–3.00 Å
Volume 230.4 Å³ per formula unit, formation energy -46.99 eV per formula unit

---

### NaLaTi2O6
Space group Pmn2_1 (No. 31), 20 atoms in the conventional cell
Cell: a = 7.684 Å, b = 5.461 Å, c = 5.436 Å
Na ×2 at 0.5000 0.7649 0.0031; neighbours 11 O at 2.37–3.05 Å
La ×2 at 0.5000 0.2757 0.5080; neighbours 12 O at 2.44–3.15 Å
Ti ×4 at 0.2521 0.7555 0.5116; neighbours 6 O at 1.88–2.04 Å
O ×4 at 0.2789 0.0298 0.7162; neighbours 2 Ti at 1.88–2.00 Å, 2 La at 2.44–3.15 Å, 2 Na at 2.68–2.72 Å
O ×4 at 0.7200 0.5271 0.7700; neighbours 2 Ti at 1.89–2.04 Å, 2 Na at 2.48–3.05 Å, 2 La at 2.60–2.73 Å
O ×2 at 0.5000 0.2421 0.0543; neighbours 2 Ti at 1.95 Å, 2 La at 2.47–2.98 Å, 2 Na at 2.62–2.87 Å
O ×2 at 0.5000 0.7424 0.4390; neighbours 2 Ti at 1.95 Å, 1 Na at 2.37 Å, 2 La at 2.58–2.94 Å
Volume 114.1 Å³ per formula unit, formation energy -33.13 eV per formula unit

---

### Na3LaV2O8
Space group Pca2_1 (No. 29), 112 atoms in the conventional cell
Cell: a = 14.062 Å, b = 5.602 Å, c = 19.531 Å
Na ×4 at 0.7864 0.9704 0.9199; neighbours 6 O at 2.27–2.87 Å
Na ×4 at 0.5334 0.4509 0.8146; neighbours 6 O at 2.29–2.87 Å
Na ×4 at 0.6997 0.5407 0.6598; neighbours 5 O at 2.31–2.56 Å
Na ×4 at 0.3670 0.9911 0.2527; neighbours 6 O at 2.28–2.51 Å
Na ×4 at 0.6156 0.5040 0.4779; neighbours 6 O at 2.28–2.50 Å
Na ×4 at 0.9507 0.0306 0.0731; neighbours 6 O at 2.31–3.03 Å
La ×4 at 0.3841 0.9244 0.7290; neighbours 9 O at 2.40–3.39 Å
La ×4 at 0.1352 0.5681 0.0003; neighbours 9 O at 2.41–3.37 Å
V ×4 at 0.0213 0.4709 0.1512; neighbours 4 O at 1.70–1.72 Å
V ×4 at 0.2298 0.0218 0.0787; neighbours 4 O at 1.70 Å
V ×4 at 0.5258 0.9617 0.9073; neighbours 4 O at 1.70–1.74 Å
V ×4 at 0.7257 0.5443 0.3223; neighbours 4 O at 1.69–1.74 Å
O ×4 at 0.0354 0.3052 0.6942; neighbours 1 V at 1.71 Å, 4 Na at 2.51–3.03 Å, 1 La at 2.58 Å
O ×4 at 0.7506 0.5269 0.9082; neighbours 1 V at 1.71 Å, 2 Na at 2.33–2.55 Å, 1 La at 2.48 Å
O ×4 at 0.0056 0.7981 0.6879; neighbours 1 V at 1.71 Å, 1 La at 2.45 Å, 3 Na at 2.45–2.87 Å
O ×4 at 0.3608 0.5363 0.6545; neighbours 1 V at 1.70 Å, 1 Na at 2.31 Å, 2 La at 2.64–3.02 Å
O ×4 at 0.1189 0.5909 0.3062; neighbours 1 V at 1.71 Å, 1 Na at 2.29 Å, 1 La at 2.40 Å
O ×4 at 0.9987 0.9827 0.8231; neighbours 1 V at 1.72 Å, 2 Na at 2.34–2.48 Å, 1 La at 2.50 Å
O ×4 at 0.6327 0.0954 0.9238; neighbours 1 V at 1.71 Å, 1 Na at 2.27 Å, 1 La at 2.41 Å
O ×4 at 0.9449 0.9020 0.9586; neighbours 1 V at 1.70 Å, 3 Na at 2.35–2.42 Å, 1 La at 3.37 Å
O ×4 at 0.2797 0.1542 0.8020; neighbours 1 V at 1.74 Å, 2 Na at 2.41–2.45 Å, 1 La at 2.42 Å
O ×4 at 0.9887 0.4655 0.0666; neighbours 1 V at 1.72 Å, 2 Na at 2.28–2.50 Å, 1 La at 2.50 Å
O ×4 at 0.2563 0.2940 0.0437; neighbours 1 V at 1.71 Å, 1 La at 2.44 Å, 3 Na at 2.49–2.87 Å
O ×4 at 0.0321 0.3428 0.9233; neighbours 1 V at 1.74 Å, 2 Na at 2.42–2.50 Å, 1 La at 2.44 Å
O ×4 at 0.3881 0.9553 0.5770; neighbours 1 V at 1.70 Å, 1 Na at 2.31 Å, 2 La at 2.66–2.97 Å
O ×4 at 0.7647 0.9807 0.1626; neighbours 1 V at 1.71 Å, 2 Na at 2.28–2.52 Å, 1 La at 2.52 Å
O ×4 at 0.2144 0.8024 0.5330; neighbours 1 V at 1.71 Å, 3 Na at 2.46–2.62 Å, 1 La at 2.57 Å
O ×4 at 0.3085 0.5972 0.2741; neighbours 1 V at 1.69 Å, 3 Na at 2.37–2.39 Å, 1 La at 3.39 Å
Volume 192.3 Å³ per formula unit, formation energy -37.70 eV per formula unit

---

### NaLaZrVO6
Space group F-43m (No. 216), 40 atoms in the conventional cell
Cell: a = 7.888 Å
Na ×4 at 0.0000 0.5000 0.0000; neighbours 12 O at 2.79 Å
La ×4 at 0.0000 0.0000 0.0000; neighbours 12 O at 2.79 Å
Zr ×4 at 0.7500 0.7500 0.7500; neighbours 6 O at 2.04 Å
V ×4 at 0.7500 0.2500 0.7500; neighbours 6 O at 1.90 Å
O ×24 at 0.0092 0.2500 0.2500; neighbours 1 V at 1.90 Å, 1 Zr at 2.04 Å, 2 La at 2.79 Å, 2 Na at 2.79 Å
Volume 122.7 Å³ per formula unit, formation energy -30.88 eV per formula unit
Same arrangement of atoms: CaEuGaHfO6, KSrNdFeO6, BaSrEuWO6, SrNiNdBiO6

Relaxed crystal structures (±0.05 eV/atom)

### Na5LaW4O16
Space group I4_1/a (No. 88), 104 atoms in the conventional cell, origin choice 2
Cell: a = 11.595 Å, c = 11.424 Å
Na ×4 at 0.5000 0.7500 0.6250
Na ×16 at 0.1223 0.5453 0.1590
La ×4 at 0.0000 0.2500 0.6250
W ×16 at 0.4027 0.4308 0.1425
O ×16 at 0.3823 0.3104 0.0466
O ×16 at 0.2833 0.4327 0.2373
O ×16 at 0.4138 0.5645 0.0621
O ×16 at 0.0272 0.8989 0.7271
Volume 383.9 Å³ per formula unit, formation energy -2.474 eV/atom
Same arrangement of atoms: Na5LuMo4O16, Na5YW4O16, Na5GdMo4O16, Na5ErMo4O16

---

### NaLaZr2O6
Space group Imm2 (No. 44), 20 atoms in the conventional cell
Cell: a = 5.776 Å, b = 8.063 Å, c = 5.735 Å
Na ×2 at 0.0000 0.5000 0.5126
La ×2 at 0.0000 0.0000 0.4808
Zr ×4 at 0.5000 0.2481 0.4978
O ×8 at 0.7576 0.8050 0.2568
O ×2 at 0.5000 0.0000 0.5919
O ×2 at 0.5000 0.5000 0.3919
Volume 133.5 Å³ per formula unit, formation energy -3.503 eV/atom

---

### NaLaZr2O6
Space group Cm (No. 8), 20 atoms in the conventional cell
Cell: a = 8.122 Å, b = 8.059 Å, c = 5.735 Å, β = 134.62 °
Na ×2 at 0.5054 0.5000 0.0171
La ×2 at 0.0095 0.5000 0.9904
Zr ×4 at 0.0013 0.2480 0.4990
O ×2 at 0.4777 0.5000 0.5687
O ×2 at 0.0002 0.5000 0.3928
O ×4 at 0.7588 0.6917 0.5177
O ×4 at 0.2436 0.3008 0.9987
Volume 133.6 Å³ per formula unit, formation energy -3.503 eV/atom

---

### NaLaSe2
Space group P4/mmm (No. 123), 4 atoms in the conventional cell
Cell: a = 4.313 Å, c = 5.864 Å
Na ×1 at 0.5000 0.5000 0.0000
La ×1 at 0.0000 0.0000 0.5000
Se ×1 at 0.5000 0.5000 0.5000
Se ×1 at 0.0000 0.0000 0.0000
Volume 109.1 Å³ per formula unit, formation energy -1.904 eV/atom
Same arrangement of atoms: MnFeO2, CaMnO2, LiSmSe2, AgYbS2

---

### NaLa8Se12
Space group I-42d (No. 122), 84 atoms in the conventional cell
Cell: a = 8.991 Å, c = 27.070 Å
Na ×4 at 0.5000 0.0000 0.7500
La ×16 at 0.1301 0.2537 0.4596
La ×8 at 0.5000 0.0000 0.4167
La ×8 at 0.2500 0.6202 0.3750
Se ×16 at 0.8265 0.0748 0.4329
Se ×16 at 0.4253 0.3218 0.3976
Se ×16 at 0.3258 0.5777 0.2658
Volume 547.1 Å³ per formula unit, formation energy -2.248 eV/atom
Same arrangement of atoms: NaPr8Se12, NaCe8Se12

---

### NaLaTl2
Space group Fm-3m (No. 225), 16 atoms in the conventional cell
Cell: a = 7.644 Å
Na ×4 at 0.5000 0.5000 0.5000
La ×4 at 0.0000 0.0000 0.0000
Tl ×8 at 0.2500 0.7500 0.7500
Volume 111.7 Å³ per formula unit, formation energy -0.386 eV/atom
Same arrangement of atoms: CeYIn2, SmLuHg2, EuErTl2, LiNdIn2